# Crystal structures of LiCd3 (calculated, ±3 kJ/mol)

1) P-6m2, 78.2 Å³ per formula unit, energy above the lowest 31.4 kJ/mol; a = 3.060 Å, c = 9.651 Å
   Li (0.667, 0.333, 0.500): 6 Cd at 2.88 Å, 6 Li at 3.06 Å
   Cd (0.667, 0.333, 0.000): 12 Cd at 3.06–3.11 Å
   Cd (0.333, 0.667, 0.735): 3 Li at 2.88 Å, 9 Cd at 3.06–3.11 Å
2) Fm-3m, 76.3 Å³ per formula unit, energy above the lowest 4.2 kJ/mol; a = 6.732 Å
   Li (0.500, 0.500, 0.500): 14 Cd at 2.91–3.37 Å
   Cd (0.750, 0.750, 0.750): 4 Li at 2.91 Å, 10 Cd at 2.91–3.37 Å
   Cd (0.000, 0.000, 0.000): 8 Cd at 2.91 Å, 6 Li at 3.37 Å
3) P6_3/mmc, 76.4 Å³ per formula unit, energy above the lowest 0.0 kJ/mol; a = 6.069 Å, c = 4.791 Å
   Li (0.667, 0.333, 0.250): 12 Cd at 2.95–3.03 Å
   Cd (0.830, 0.170, 0.750): 4 Li at 2.95–3.03 Å, 8 Cd at 2.98–3.09 Å